## Polymorphs of NaIO2 (computed, ±0.6 kcal/mol)

a) Cm, 68.2 Å³ per formula unit, relative energy 5.8 kcal/mol
   Na: 6 O at 2.51–2.68 Å
   I: 2 O at 1.88 Å
   O: 1 I at 1.88 Å, 3 Na at 2.51–2.68 Å
b) I-42d, 65.6 Å³ per formula unit, relative energy 0.0 kcal/mol
   Na: 6 O at 2.40–2.57 Å
   I: 2 O at 1.89 Å
   O: 1 I at 1.89 Å, 3 Na at 2.40–2.57 Å

## Polymorphs of NaIO3 (±7 meV/atom)

1) Pnma, 72.8 Å³ per formula unit, energy above the lowest 0 meV/atom; a = 6.361 Å, b = 8.007 Å, c = 5.716 Å
   Na (0.000, 0.000, 0.500): 6 O at 2.37–2.42 Å
   I (0.011, 0.250, 0.011): 3 O at 1.80 Å
   O (0.164, 0.418, 0.137): 1 I at 1.81 Å, 2 Na at 2.37–2.41 Å
   O (0.096, 0.250, 0.711): 1 I at 1.80 Å, 2 Na at 2.42 Å

2) Pm, 110.6 Å³ per formula unit, energy above the lowest 496 meV/atom; a = 4.786 Å, b = 4.154 Å, c = 5.890 Å, β = 109.2 °
   Na (0.912, 0.000, 0.893): 4 O at 2.25–2.80 Å
   I (0.522, 0.500, 0.084): 1 O at 1.96 Å
   O (0.090, 0.500, 0.995): 1 I at 1.96 Å, 2 Na at 2.25 Å
   O (0.109, 0.000, 0.505): 1 O at 1.21 Å, 1 Na at 2.74 Å
   O (0.367, 0.000, 0.522): 1 O at 1.21 Å, 1 Na at 2.80 Å

## Polymorphs of NaIO4 (±0.9 kcal/mol)

a) P1, 85.2 Å³ per formula unit, energy above the lowest 22.2 kcal/mol; a = 4.854 Å, b = 6.014 Å, c = 6.812 Å, α = 112.9 °, β = 109.8 °, γ = 90.2 °
   Na: 6 to 7 O at 2.26–2.94 Å
   I: 4 O at 1.78–2.28 Å
   O: 0 to 1 O at 1.48–1.53 Å, 1 I at 1.78–2.28 Å, 1 to 3 Na at 2.26–2.94 Å

b) P1, 102.4 Å³ per formula unit, energy above the lowest 54.6 kcal/mol; a = 3.830 Å, b = 6.793 Å, c = 8.751 Å, α = 68.8 °, β = 90.0 °, γ = 75.8 °
   Na: 6 to 7 O at 2.28–2.98 Å
   I: 3 O at 1.80 Å
   O: 0 to 1 I at 1.80 Å, 0 to 3 Na at 2.28–2.98 Å

c) I4_1/a, 82.5 Å³ per formula unit, energy above the lowest 0.0 kcal/mol; a = 5.294 Å, c = 11.774 Å
   Na: 8 O at 2.51–2.55 Å
   I: 4 O at 1.77 Å
   O: 1 I at 1.77 Å, 2 Na at 2.51–2.55 Å

d) I4_1md, 90.7 Å³ per formula unit, energy above the lowest 62.1 kcal/mol; a = 5.411 Å, c = 12.394 Å
   Na: 8 O at 2.50–2.54 Å
   I: 4 O at 1.89 Å
   O: 1 I at 1.89 Å, 2 Na at 2.50–2.54 Å